Relaxed crystal structures (computed, ±1.2 kcal/mol per atom)

YPt2Si
Space group Pnma (No. 62), 16 atoms in the conventional cell
Cell: a = 7.280 Å, b = 6.900 Å, c = 5.429 Å
Y ×4; neighbours 5 Si at 2.92–3.74 Å, 10 Pt at 2.97–3.43 Å, 4 Y at 3.76–3.85 Å
Si ×4; neighbours 6 Pt at 2.45–2.59 Å, 5 Y at 2.92–3.74 Å
Pt ×8; neighbours 3 Si at 2.45–2.59 Å, 4 Pt at 2.74–2.99 Å, 5 Y at 2.97–3.43 Å
Volume 68.2 Å³ per formula unit, formation energy -108 kcal/mol

YPtSi
Space group Pnma (No. 62), 12 atoms in the conventional cell
Cell: a = 6.948 Å, b = 4.255 Å, c = 7.402 Å
Y ×4; neighbours 6 Si at 2.95–3.14 Å, 6 Pt at 2.96–3.16 Å, 6 Y at 3.55–4.26 Å
Si ×4; neighbours 4 Pt at 2.48–2.69 Å, 6 Y at 2.95–3.14 Å
Pt ×4; neighbours 4 Si at 2.48–2.69 Å, 6 Y at 2.96–3.16 Å
Volume 54.7 Å³ per formula unit, formation energy -85 kcal/mol


Yb2Pt3Si3
Space group R-3m (No. 166), 24 atoms in the conventional cell
Cell: a = 3.953 Å, c = 33.179 Å
Yb ×6 at 0.0000 0.0000 0.4118
Si ×6 at 0.0000 0.0000 0.3088
Si ×3 at 0.3333 0.6667 0.1667
Pt ×6 at 0.6667 0.3333 0.1930
Pt ×3 at 0.6667 0.3333 0.3333
Volume 149.7 Å³ per formula unit, formation energy -123 kcal/mol

ZrPtSi
Space group F-43m (No. 216), 12 atoms in the conventional cell
Cell: a = 6.072 Å
Zr ×4 at 0.0000 0.5000 0.5000
Si ×4 at 0.0000 0.5000 0.0000
Pt ×4 at 0.7500 0.7500 0.2500
Volume 56.0 Å³ per formula unit, formation energy -70 kcal/mol

ZrPtSi
Space group Pnma (No. 62), 12 atoms in the conventional cell
Cell: a = 6.596 Å, b = 3.886 Å, c = 7.519 Å
Zr ×4 at 0.4758 0.7500 0.1778
Si ×4 at 0.7637 0.2500 0.1220
Pt ×4 at 0.1456 0.2500 0.0637
Volume 48.2 Å³ per formula unit, formation energy -83 kcal/mol

Sm7Pt3
Space group P6_3mc (No. 186), 20 atoms in the conventional cell
Cell: a = 9.994 Å, c = 6.220 Å
Sm ×2 at 0.6667 0.3333 0.4498
Sm ×6 at 0.2520 0.1260 0.2431
Sm ×6 at 0.0777 0.5389 0.4531
Pt ×6 at 0.6210 0.8105 0.1848
Volume 269.0 Å³ per formula unit, formation energy -177 kcal/mol